# Crystal structures of Mg16Al12Ga (computed, ±4 kcal/mol)

a) Cm, 570.6 Å³ per formula unit, energy above the lowest 0.0 kcal/mol; a = 10.436 Å, b = 14.672 Å, c = 9.010 Å, β = 124.2 °
   Mg: 4 to 7 Mg at 3.02–3.45 Å, 5 to 12 Al at 2.85–3.23 Å, 0 to 1 Ga at 2.99–3.26 Å
   Al: 3 Al at 2.68–2.76 Å, 7 to 8 Mg at 2.85–3.23 Å, 0 to 1 Ga at 2.75–2.83 Å
   Ga: 3 Al at 2.75–2.83 Å, 8 Mg at 2.99–3.26 Å
b) I-43m, 575.0 Å³ per formula unit, energy above the lowest 9.9 kcal/mol; a = 10.477 Å
   Mg: 0 to 1 Ga at 3.03 Å, 5 to 6 Al at 2.89–3.14 Å, 3 to 7 Mg at 3.06–3.15 Å
   Al: 3 Al at 2.71–2.76 Å, 7 Mg at 2.89–3.14 Å
   Ga: 4 Mg at 3.03 Å
c) R3m, 572.2 Å³ per formula unit, energy above the lowest 3.9 kcal/mol; a = 14.733 Å, c = 9.132 Å
   Mg: 5 to 12 Al at 2.86–3.24 Å, 0 to 1 Ga at 2.93–2.99 Å, 3 to 7 Mg at 3.02–3.21 Å
   Al: 3 Al at 2.68–2.77 Å, 7 to 8 Mg at 2.86–3.24 Å, 0 to 1 Ga at 3.01 Å
   Ga: 4 Mg at 2.93–2.99 Å, 6 Al at 3.01 Å

# Crystal structures of Mg16Al12Ge (±7 meV/atom)

A) I-43m, 574.3 Å³ per formula unit, relative energy 16 meV/atom; a = 10.472 Å
   Mg: 5 to 6 Al at 2.89–3.13 Å, 3 to 7 Mg at 3.06–3.15 Å, 0 to 1 Ge at 3.00 Å
   Al: 3 Al at 2.71–2.75 Å, 7 Mg at 2.89–3.13 Å
   Ge: 4 Mg at 3.00 Å
B) R3m, 571.9 Å³ per formula unit, relative energy 0 meV/atom; a = 14.732 Å, c = 9.128 Å
   Mg: 5 to 12 Al at 2.86–3.24 Å, 0 to 1 Ge at 2.81–3.02 Å, 3 to 7 Mg at 3.01–3.24 Å
   Al: 3 Al at 2.68–2.77 Å, 7 to 8 Mg at 2.86–3.24 Å, 0 to 1 Ge at 2.95 Å
   Ge: 4 Mg at 2.81–3.02 Å, 6 Al at 2.95 Å

# Crystal structures of Mg16Al12I (±4 kcal/mol)

1) Cm, 592.9 Å³ per formula unit, energy above the lowest 0.0 kcal/mol; a = 10.610 Å, b = 14.624 Å, c = 9.064 Å, β = 122.5 °
   Mg: 4 to 9 Al at 2.86–3.27 Å, 0 to 1 I at 3.02–3.31 Å, 3 to 7 Mg at 3.01–3.47 Å
   Al: 3 Al at 2.66–2.87 Å, 5 to 8 Mg at 2.86–3.27 Å, 0 to 1 I at 3.10 Å
   I: 7 Mg at 3.02–3.31 Å, 1 Al at 3.10 Å

2) I-43m, 591.1 Å³ per formula unit, energy above the lowest 2.7 kcal/mol; a = 10.574 Å
   Mg: 0 to 1 I at 3.02 Å, 3 to 7 Mg at 3.07–3.20 Å, 5 to 6 Al at 2.87–3.12 Å
   Al: 3 Al at 2.82 Å, 7 Mg at 2.87–3.12 Å
   I: 4 Mg at 3.02 Å

# Crystal structures of Mg16Al12O (±7 meV/atom)

A) I-43m, 586.9 Å³ per formula unit, energy above the lowest 0 meV/atom; a = 10.549 Å
   Mg: 0 to 1 O at 1.95 Å, 5 to 6 Al at 2.90–2.98 Å, 0 to 6 Mg at 3.20–3.25 Å
   Al: 3 Al at 2.87–2.92 Å, 7 Mg at 2.90–2.98 Å
   O: 4 Mg at 1.95 Å
B) R3m, 576.9 Å³ per formula unit, energy above the lowest 0 meV/atom; a = 14.663 Å, c = 9.294 Å
   Mg: 0 to 1 O at 1.94–2.00 Å, 4 to 6 Al at 2.83–3.17 Å, 3 to 7 Mg at 3.00–3.41 Å
   Al: 3 Al at 2.70–2.85 Å, 6 to 7 Mg at 2.83–3.17 Å
   O: 4 Mg at 1.94–2.00 Å